## Relaxed crystal structures (calculated, ±0.7 kcal/mol per atom)

La3ScO6
Space group R-3 (No. 148), 60 atoms in the conventional cell
Cell: a = 9.973 Å, c = 11.383 Å
La ×18; neighbours 6 O at 2.37–2.49 Å
Sc ×3; neighbours 6 O at 2.17 Å
Sc ×3; neighbours 6 O at 2.13 Å
O ×18; neighbours 1 Sc at 2.17 Å, 3 La at 2.37–2.49 Å
O ×18; neighbours 1 Sc at 2.13 Å, 3 La at 2.41–2.43 Å
Volume 163.4 Å³ per formula unit, formation energy -869 kcal/mol
Same arrangement of atoms: Li3CuF6, Mn3TeO6, Gd3InO6, Li3AlH6

SrLaScO4
Space group Cmc2_1 (No. 36), 28 atoms in the conventional cell
Cell: a = 5.650 Å, b = 12.400 Å, c = 5.819 Å
Sr ×4; neighbours 9 O at 2.37–3.34 Å
La ×4; neighbours 8 O at 2.33–2.85 Å
Sc ×4; neighbours 6 O at 2.04–2.27 Å
O ×8; neighbours 2 Sc at 2.04 Å, 2 La at 2.55–2.82 Å, 2 Sr at 2.62–2.82 Å
O ×4; neighbours 1 Sc at 2.06 Å, 3 Sr at 2.37–3.34 Å, 2 La at 2.85 Å
O ×4; neighbours 1 Sc at 2.27 Å, 2 La at 2.33–2.41 Å, 2 Sr at 2.88 Å
Volume 101.9 Å³ per formula unit, formation energy -587 kcal/mol

SrLa2Sc2O7
Space group I4/mmm (No. 139), 24 atoms in the conventional cell
Cell: a = 4.033 Å, c = 20.742 Å
Sr ×2; neighbours 12 O at 2.85–3.00 Å
La ×4; neighbours 9 O at 2.30–2.90 Å
Sc ×4; neighbours 6 O at 2.03–2.26 Å
O ×4; neighbours 1 Sc at 2.26 Å, 5 La at 2.30–2.90 Å
O ×8; neighbours 2 Sc at 2.03 Å, 2 La at 2.55 Å, 2 Sr at 3.00 Å
O ×2; neighbours 2 Sc at 2.03 Å, 4 Sr at 2.85 Å
Volume 168.7 Å³ per formula unit, formation energy -1033 kcal/mol
Same arrangement of atoms: SrTb2Sc2O7, SrEu2Al2O7, BaTb2Mn2O7, SrHo2Al2O7

La3YSc4O12
Space group Pm (No. 6), 20 atoms in the conventional cell
Cell: a = 5.593 Å, b = 8.016 Å, c = 5.771 Å, β = 90.08 °
La ×1; neighbours 9 O at 2.37–3.35 Å
La ×1; neighbours 10 O at 2.37–3.41 Å
La ×1; neighbours 10 O at 2.39–3.40 Å
Y ×1; neighbours 8 O at 2.25–2.86 Å
Sc ×2; neighbours 6 O at 2.08–2.13 Å
Sc ×2; neighbours 6 O at 2.08–2.12 Å
O ×1; neighbours 2 Sc at 2.08 Å, 1 Y at 2.32 Å, 2 La at 2.37–3.35 Å
O ×1; neighbours 2 Sc at 2.10 Å, 1 Y at 2.25 Å, 1 La at 2.53 Å
O ×1; neighbours 2 Sc at 2.11 Å, 4 La at 2.39–3.41 Å
O ×1; neighbours 2 Sc at 2.12 Å, 4 La at 2.37–3.40 Å
O ×2; neighbours 2 Sc at 2.08 Å, 3 La at 2.39–2.79 Å
O ×2; neighbours 2 Sc at 2.08–2.10 Å, 2 La at 2.39–2.63 Å, 1 Y at 2.86 Å
O ×2; neighbours 2 Sc at 2.08 Å, 2 La at 2.41–2.90 Å, 1 Y at 2.56 Å
O ×2; neighbours 2 Sc at 2.11 Å, 1 Y at 2.31 Å, 2 La at 2.68–2.90 Å
Volume 258.8 Å³ per formula unit, formation energy -1811 kcal/mol

LaSe3O12
Space group P-1 (No. 2), 32 atoms in the conventional cell
Cell: a = 6.274 Å, b = 9.532 Å, c = 9.537 Å, α = 60.59 °, β = 89.40 °, γ = 88.80 °
La ×2; neighbours 9 O at 2.49–2.62 Å
Se ×2; neighbours 4 O at 1.61–1.73 Å
Se ×2; neighbours 4 O at 1.61–1.73 Å
Se ×2; neighbours 4 O at 1.61–1.72 Å
O ×2; neighbours 1 Se at 1.61 Å, 1 La at 2.50 Å
O ×2; neighbours 1 Se at 1.61 Å, 1 La at 2.49 Å
O ×2; neighbours 1 Se at 1.61 Å, 1 La at 2.49 Å
O ×2; neighbours 1 Se at 1.73 Å
O ×2; neighbours 1 Se at 1.73 Å
O ×2; neighbours 1 Se at 1.72 Å
O ×2; neighbours 1 Se at 1.63 Å, 1 La at 2.58 Å
O ×2; neighbours 1 Se at 1.61 Å, 1 La at 2.50 Å
O ×2; neighbours 1 Se at 1.61 Å, 1 La at 2.50 Å
O ×2; neighbours 1 Se at 1.61 Å, 1 La at 2.55 Å
O ×2; neighbours 1 Se at 1.63 Å, 1 La at 2.62 Å
O ×2; neighbours 1 Se at 1.63 Å, 1 La at 2.55 Å
Volume 248.4 Å³ per formula unit, formation energy -339 kcal/mol

La2Se3O24
Space group P-1 (No. 2), 58 atoms in the conventional cell
Cell: a = 9.360 Å, b = 9.698 Å, c = 12.160 Å, α = 73.89 °, β = 86.84 °, γ = 62.78 °
La ×2; neighbours 9 O at 2.41–2.79 Å
La ×2; neighbours 8 O at 2.37–2.74 Å
Se ×2; neighbours 4 O at 1.62–1.66 Å
Se ×2; neighbours 4 O at 1.59–1.69 Å
Se ×2; neighbours 4 O at 1.62–1.66 Å
O ×2; neighbours 1 Se at 1.63 Å, 1 La at 2.53 Å
O ×2; neighbours 1 Se at 1.62 Å, 1 La at 2.54 Å
O ×2; neighbours 1 Se at 1.66 Å, 2 La at 2.49–2.75 Å
O ×2; neighbours 1 Se at 1.65 Å, 2 La at 2.54–2.74 Å
O ×2; neighbours 1 Se at 1.59 Å
O ×2; neighbours 1 Se at 1.62 Å, 1 La at 2.42 Å
O ×2; neighbours 1 Se at 1.65 Å, 1 La at 2.42 Å
O ×2; neighbours 1 Se at 1.63 Å, 1 La at 2.51 Å
O ×2; neighbours 1 Se at 1.62 Å, 1 La at 2.41 Å
O ×2; neighbours 1 Se at 1.64 Å, 1 La at 2.37 Å
O ×2; neighbours 1 Se at 1.66 Å, 2 La at 2.50–2.68 Å
O ×2; neighbours 1 Se at 1.69 Å, 2 La at 2.43–2.61 Å
O ×2; neighbours 1 O at 1.21 Å
O ×2; neighbours 1 O at 1.21 Å
O ×2; neighbours 2 O at 1.24–1.29 Å
O ×2; neighbours 2 O at 1.25–1.29 Å
O ×2; neighbours 1 O at 1.21 Å
O ×2; neighbours 1 O at 1.21 Å
O ×2; neighbours 1 O at 1.21 Å
O ×2; neighbours 1 O at 1.21 Å
O ×2; neighbours 1 O at 1.25 Å
O ×2; neighbours 1 O at 1.29 Å, 1 La at 2.79 Å
O ×2; neighbours 1 O at 1.24 Å
O ×2; neighbours 1 O at 1.29 Å, 1 La at 2.78 Å
Volume 469.8 Å³ per formula unit, formation energy -646 kcal/mol

La2Se2O
Space group P2_1/c (No. 14), 20 atoms in the conventional cell
Cell: a = 8.933 Å, b = 7.430 Å, c = 7.401 Å, β = 99.78 °
La ×4; neighbours 1 O at 2.40 Å, 6 Se at 2.97–3.11 Å
La ×4; neighbours 3 O at 2.42–2.44 Å, 5 Se at 3.04–4.07 Å
Se ×4; neighbours 5 La at 2.97–3.15 Å
Se ×4; neighbours 6 La at 3.02–4.07 Å
O ×4; neighbours 4 La at 2.40–2.44 Å
Volume 121.0 Å³ per formula unit, formation energy -329 kcal/mol

La4Se3O4
Space group Amm2 (No. 38), 22 atoms in the conventional cell
Cell: a = 8.550 Å, b = 4.073 Å, c = 13.108 Å
La ×4; neighbours 4 O at 2.39–2.43 Å, 4 Se at 3.20–3.31 Å
La ×2; neighbours 4 O at 2.38–2.41 Å, 4 Se at 3.18 Å
La ×2; neighbours 4 O at 2.34–2.39 Å, 3 Se at 3.20–4.09 Å
Se ×4; neighbours 1 Se at 2.47 Å, 4 La at 3.18–3.20 Å
Se ×2; neighbours 7 La at 3.20–4.09 Å
O ×2; neighbours 4 La at 2.41–2.43 Å
O ×2; neighbours 4 La at 2.34–2.39 Å
O ×4; neighbours 4 La at 2.38–2.40 Å
Volume 228.2 Å³ per formula unit, formation energy -795 kcal/mol